# ScGaO3 polymorphs (computed, machine-learned potential, ±0.8 kcal/mol)

A) Pnma, 49.5 Å³ per formula unit, energy above the lowest 6.9 kcal/mol
   Sc: 8 O at 2.06–2.68 Å
   Ga: 6 O at 1.94–2.01 Å
   O: 2 Ga at 2.01 Å, 2 Sc at 2.06–2.13 Å
   O: 2 Ga at 1.94–1.96 Å, 3 Sc at 2.10–2.68 Å

B) P6_3cm, 53.9 Å³ per formula unit, energy above the lowest 0.0 kcal/mol
   Sc: 7 O at 2.13–2.46 Å
   Sc: 7 O at 2.12–2.32 Å
   Ga: 5 O at 1.90–1.93 Å
   O: 1 Ga at 1.93 Å, 3 Sc at 2.12 Å
   O: 1 Ga at 1.90 Å, 3 Sc at 2.16–2.18 Å
   O: 3 Ga at 1.91 Å, 1 Sc at 2.46 Å
   O: 3 Ga at 1.93 Å, 1 Sc at 2.32 Å

C) P6_3/mmc, 54.5 Å³ per formula unit, energy above the lowest 1.4 kcal/mol
   Sc: 8 O at 2.13–2.93 Å
   Ga: 5 O at 1.89–1.95 Å
   O: 1 Ga at 1.95 Å, 3 Sc at 2.13 Å
   O: 3 Ga at 1.89 Å, 2 Sc at 2.93 Å


# ScH3C3O6 polymorphs (±7 meV/atom)

A) R-3c, 142.5 Å³ per formula unit, energy above the lowest 0 meV/atom; a = 10.486 Å, c = 8.981 Å
   Sc: 6 O at 2.08 Å
   H: 1 C at 1.09 Å
   C: 1 H at 1.09 Å, 2 O at 1.25 Å
   O: 1 C at 1.25 Å, 1 Sc at 2.08 Å

B) P2_1/c, 146.5 Å³ per formula unit, energy above the lowest 2 meV/atom; a = 10.286 Å, b = 6.533 Å, c = 8.830 Å, β = 98.9 °
   Sc: 6 O at 2.05–2.11 Å
   H: 1 C at 1.09 Å
   C: 1 H at 1.09 Å, 2 O at 1.25 Å
   O: 1 C at 1.25 Å, 1 Sc at 2.05–2.11 Å


# ScHO2 polymorphs (±3 kJ/mol)

1) P1, 46.3 Å³ per formula unit, energy above the lowest 105.4 kJ/mol
   Sc: 6 O at 2.00–2.81 Å
   Sc: 5 O at 1.93–2.20 Å
   H: 1 O at 1.02 Å
   H: 1 O at 1.02 Å
   O: 1 H at 1.02 Å, 4 Sc at 2.08–2.81 Å
   O: 3 Sc at 2.02–2.19 Å
   O: 1 H at 1.02 Å, 2 Sc at 2.00–2.05 Å
   O: 2 Sc at 1.93–2.00 Å
2) Pnma, 39.2 Å³ per formula unit, energy above the lowest 0.0 kJ/mol
   Sc: 6 O at 2.04–2.21 Å
   H: 1 O at 0.98 Å
   O: 3 Sc at 2.04 Å
   O: 1 H at 0.98 Å, 3 Sc at 2.18–2.21 Å
3) P2_1/m, 35.6 Å³ per formula unit, energy above the lowest 14.4 kJ/mol
   Sc: 7 O at 2.10–2.26 Å
   H: 1 O at 0.96 Å
   O: 4 Sc at 2.10–2.17 Å
   O: 1 H at 0.96 Å, 3 Sc at 2.21–2.26 Å
4) Cmc2_1, 42.3 Å³ per formula unit, energy above the lowest 4.4 kJ/mol
   Sc: 6 O at 2.07–2.14 Å
   H: 1 O at 0.98 Å
   O: 4 Sc at 2.07–2.14 Å
   O: 1 H at 0.98 Å, 2 Sc at 2.12 Å
5) P6_3mc, 41.9 Å³ per formula unit, energy above the lowest 18.0 kJ/mol
   Sc: 6 O at 2.06–2.18 Å
   H: 1 O at 0.99 Å
   O: 3 Sc at 2.06 Å
   O: 1 H at 0.99 Å, 3 Sc at 2.18 Å
6) R3m, 41.9 Å³ per formula unit, energy above the lowest 17.7 kJ/mol
   Sc: 6 O at 2.06–2.18 Å
   H: 1 O at 0.99 Å
   O: 3 Sc at 2.06 Å
   O: 1 H at 0.99 Å, 3 Sc at 2.18 Å